Relaxed crystal structures (computed, ±1.2 kcal/mol per atom)

### TiRu
Space group Pm-3m (No. 221), 2 atoms in the conventional cell
Cell: a = 3.062 Å
Ti ×1 at 0.0000 0.0000 0.0000; neighbours 8 Ru at 2.65 Å, 6 Ti at 3.06 Å
Ru ×1 at 0.5000 0.5000 0.5000; neighbours 8 Ti at 2.65 Å, 6 Ru at 3.06 Å
Volume 28.7 Å³ per formula unit, formation energy -35 kcal/mol
Same arrangement of atoms: ScAg, ErAg, AuCd, NiGa

### Li4Fe7O12
Space group P1 (No. 1), 46 atoms in the conventional cell
Cell: a = 5.057 Å, b = 8.845 Å, c = 9.690 Å, α = 90.02 °, β = 100.80 °, γ = 90.09 °
Li ×1 at 0.0075 0.9179 0.2575; neighbours 6 O at 2.00–2.20 Å
Li ×1 at 0.4895 0.9206 0.7404; neighbours 6 O at 2.01–2.22 Å
Li ×1 at 0.7580 0.5820 0.4982; neighbours 6 O at 1.98–2.19 Å
Li ×1 at 0.4997 0.5837 0.7428; neighbours 6 O at 2.03–2.16 Å
Li ×1 at 0.9915 0.4149 0.7436; neighbours 6 O at 1.99–2.17 Å
Li ×1 at 0.5120 0.4196 0.2600; neighbours 6 O at 2.00–2.22 Å
Li ×1 at 0.2408 0.0826 0.5025; neighbours 6 O at 1.98–2.21 Å
Li ×1 at 0.4996 0.0855 0.2575; neighbours 6 O at 2.03–2.22 Å
Fe ×1 at 0.2546 0.9220 0.9962; neighbours 6 O at 2.00–2.08 Å
Fe ×1 at 0.2392 0.7498 0.4919; neighbours 6 O at 1.99–2.16 Å
Fe ×1 at 0.7493 0.9282 0.5057; neighbours 6 O at 1.99–2.05 Å
Fe ×1 at 0.9936 0.7511 0.7404; neighbours 6 O at 1.95–2.14 Å
Fe ×1 at 0.7574 0.7467 0.0073; neighbours 6 O at 2.00–2.14 Å
Fe ×1 at 0.2414 0.5754 0.0028; neighbours 6 O at 1.99–2.09 Å
Fe ×1 at 0.5140 0.7407 0.2613; neighbours 6 O at 1.94–2.17 Å
Fe ×1 at 0.2502 0.4279 0.4946; neighbours 6 O at 1.99–2.05 Å
Fe ×1 at 0.2424 0.2435 0.9926; neighbours 6 O at 2.04–2.18 Å
Fe ×1 at 0.7441 0.4174 0.0039; neighbours 6 O at 2.00–2.11 Å
Fe ×1 at 0.0092 0.2512 0.2587; neighbours 6 O at 1.95–2.13 Å
Fe ×1 at 0.7592 0.2500 0.5079; neighbours 6 O at 1.99–2.15 Å
Fe ×1 at 0.4829 0.2408 0.7397; neighbours 6 O at 1.94–2.17 Å
Fe ×1 at 0.7642 0.0805 0.9957; neighbours 6 O at 1.99–2.13 Å
O ×1 at 0.1177 0.9012 0.6188; neighbours 3 Fe at 1.95–1.99 Å, 2 Li at 2.03–2.12 Å
O ×1 at 0.8796 0.9041 0.8852; neighbours 4 Fe at 2.00–2.11 Å, 1 Li at 2.20 Å
O ×1 at 0.8668 0.7667 0.3795; neighbours 3 Fe at 1.94–2.04 Å, 2 Li at 2.00–2.13 Å
O ×1 at 0.1434 0.7526 0.1167; neighbours 4 Fe at 2.03–2.12 Å, 1 Li at 2.20 Å
O ×1 at 0.3866 0.9045 0.3758; neighbours 3 Fe at 2.00–2.03 Å, 3 Li at 2.04–2.21 Å
O ×1 at 0.6229 0.9095 0.1192; neighbours 4 Fe at 2.00–2.17 Å, 2 Li at 2.15–2.22 Å
O ×1 at 0.1287 0.5915 0.6193; neighbours 3 Fe at 2.01–2.05 Å, 3 Li at 2.02–2.16 Å
O ×1 at 0.6321 0.7608 0.6260; neighbours 3 Fe at 1.95–2.16 Å, 3 Li at 2.01–2.18 Å
O ×1 at 0.8759 0.5871 0.8801; neighbours 4 Fe at 2.00–2.14 Å, 2 Li at 2.11–2.17 Å
O ×1 at 0.3626 0.7470 0.8799; neighbours 4 Fe at 2.05–2.14 Å, 2 Li at 2.16–2.22 Å
O ×1 at 0.6093 0.5857 0.1188; neighbours 4 Fe at 1.99–2.07 Å, 1 Li at 2.13 Å
O ×1 at 0.3903 0.5903 0.3838; neighbours 3 Fe at 1.96–2.00 Å, 2 Li at 1.98–2.09 Å
O ×1 at 0.8831 0.4010 0.3813; neighbours 3 Fe at 1.96–1.99 Å, 2 Li at 2.03–2.13 Å
O ×1 at 0.1188 0.4065 0.1153; neighbours 4 Fe at 2.00–2.10 Å, 1 Li at 2.21 Å
O ×1 at 0.1320 0.2668 0.6204; neighbours 3 Fe at 1.94–2.04 Å, 2 Li at 1.99–2.12 Å
O ×1 at 0.6126 0.4053 0.6234; neighbours 3 Fe at 2.00–2.02 Å, 3 Li at 2.05–2.19 Å
O ×1 at 0.8485 0.2554 0.8794; neighbours 4 Fe at 2.01–2.09 Å, 1 Li at 2.14 Å
O ×1 at 0.3792 0.4153 0.8785; neighbours 4 Fe at 2.01–2.17 Å, 2 Li at 2.14 Å
O ×1 at 0.3690 0.2610 0.3742; neighbours 3 Fe at 1.95–2.15 Å, 3 Li at 2.00–2.18 Å
O ×1 at 0.6440 0.2466 0.1221; neighbours 4 Fe at 2.02–2.18 Å, 2 Li at 2.15–2.22 Å
O ×1 at 0.1229 0.0819 0.1247; neighbours 4 Fe at 2.00–2.13 Å, 2 Li at 2.09 Å
O ×1 at 0.8706 0.0911 0.3812; neighbours 3 Fe at 2.01–2.05 Å, 3 Li at 2.02–2.14 Å
O ×1 at 0.6086 0.0904 0.6157; neighbours 2 Li at 1.98–2.09 Å, 3 Fe at 1.98–2.00 Å
O ×1 at 0.3945 0.0819 0.8793; neighbours 4 Fe at 1.99–2.06 Å, 1 Li at 2.08 Å
Volume 212.9 Å³ per formula unit, formation energy -972 kcal/mol

### Ba2SrMnO6
Space group Pn-3 (No. 201), 40 atoms in the conventional cell, origin choice 2
Cell: a = 8.388 Å
Ba ×2 at 0.2500 0.2500 0.2500; neighbours 12 O at 2.98 Å
Ba ×6 at 0.7500 0.7500 0.2500; neighbours 12 O at 2.89–3.06 Å
Sr ×4 at 0.0000 0.0000 0.0000; neighbours 6 O at 2.35 Å
Mn ×4 at 0.5000 0.5000 0.5000; neighbours 6 O at 1.84 Å
O ×24 at 0.9929 0.0073 0.2803; neighbours 1 Mn at 1.84 Å, 1 Sr at 2.35 Å, 4 Ba at 2.89–3.06 Å
Volume 147.5 Å³ per formula unit, formation energy -540 kcal/mol
Same arrangement of atoms: Ba2YBiO6, Ba2SmBiO6, Ba2PrBiO6, Ba2DyBiO6

### YC
Space group F-43m (No. 216), 8 atoms in the conventional cell
Cell: a = 5.461 Å
Y ×4 at 0.7500 0.7500 0.2500; neighbours 4 C at 2.36 Å, 12 Y at 3.86 Å
C ×4 at 0.5000 0.5000 0.5000; neighbours 4 Y at 2.36 Å
Volume 40.7 Å³ per formula unit, formation energy 20 kcal/mol
Same arrangement of atoms: MoC, TcB, WC, TaC

### Gd3Ni6Al2
Space group Im-3m (No. 229), 44 atoms in the conventional cell
Cell: a = 8.934 Å
Gd ×12 at 0.0000 0.0000 0.2914; neighbours 8 Ni at 2.80–3.01 Å, 4 Al at 3.18 Å, 5 Gd at 3.68–3.73 Å
Al ×8 at 0.7500 0.7500 0.2500; neighbours 6 Ni at 2.47 Å, 6 Gd at 3.18 Å
Ni ×24 at 0.1657 0.8343 0.5000; neighbours 2 Al at 2.47 Å, 6 Ni at 2.58–2.96 Å, 4 Gd at 2.80–3.01 Å
Volume 178.3 Å³ per formula unit, formation energy -133 kcal/mol
Same arrangement of atoms: Dy3Ni6Al2, Gd3Ni6Si2, Pr3Ni6Ga2, Er3Ni6Al2

### LaYS3O12
Space group P3 (No. 143), 102 atoms in the conventional cell
Cell: a = 9.348 Å, c = 24.078 Å
La ×1 at 0.6667 0.3333 0.8538; neighbours 6 O at 2.38–2.40 Å
La ×1 at 0.3333 0.6667 0.9780; neighbours 6 O at 2.38 Å
La ×1 at 0.0000 0.0000 0.0302; neighbours 6 O at 2.38 Å
La ×1 at 0.0000 0.0000 0.5249; neighbours 6 O at 2.38–2.39 Å
La ×1 at 0.0000 0.0000 0.3091; neighbours 6 O at 2.37–2.39 Å
La ×1 at 0.0000 0.0000 0.8051; neighbours 6 O at 2.38–2.40 Å
Y ×1 at 0.6667 0.3333 0.3574; neighbours 6 O at 2.22–2.24 Å
Y ×1 at 0.6667 0.3333 0.6379; neighbours 6 O at 2.23 Å
Y ×1 at 0.6667 0.3333 0.1476; neighbours 6 O at 2.22 Å
Y ×1 at 0.3333 0.6667 0.6856; neighbours 6 O at 2.22 Å
Y ×1 at 0.3333 0.6667 0.1950; neighbours 6 O at 2.22 Å
Y ×1 at 0.3333 0.6667 0.4761; neighbours 6 O at 2.22–2.24 Å
S ×3 at 0.9534 0.3478 0.2523; neighbours 4 O at 1.46 Å
S ×3 at 0.9518 0.6070 0.7430; neighbours 4 O at 1.47 Å
S ×3 at 0.6059 0.6518 0.5810; neighbours 4 O at 1.46 Å
S ×3 at 0.6128 0.9548 0.0908; neighbours 4 O at 1.46 Å
S ×3 at 0.2788 0.9970 0.9160; neighbours 4 O at 1.47 Å
S ×3 at 0.2950 0.2948 0.4169; neighbours 4 O at 1.47 Å
O ×3 at 0.8738 0.3690 0.3015; neighbours 1 S at 1.46 Å, 1 Y at 2.24 Å
O ×3 at 0.8864 0.4900 0.7894; neighbours 1 S at 1.47 Å, 1 La at 2.40 Å
O ×3 at 0.4687 0.3240 0.6926; neighbours 1 S at 1.47 Å, 1 Y at 2.24 Å
O ×3 at 0.4750 0.1445 0.2027; neighbours 1 S at 1.46 Å, 1 Y at 2.22 Å
O ×3 at 0.5225 0.6637 0.6307; neighbours 1 S at 1.46 Å, 1 Y at 2.22 Å
O ×3 at 0.5286 0.8536 0.1395; neighbours 1 S at 1.46 Å, 1 Y at 2.23 Å
O ×3 at 0.1215 0.6371 0.0405; neighbours 1 S at 1.47 Å, 1 La at 2.39 Å
O ×3 at 0.1262 0.4937 0.5316; neighbours 1 S at 1.47 Å, 1 Y at 2.24 Å
O ×3 at 0.2016 0.0042 0.9682; neighbours 1 S at 1.47 Å, 1 La at 2.39 Å
O ×3 at 0.2185 0.1908 0.4659; neighbours 1 S at 1.47 Å, 1 La at 2.39 Å
O ×3 at 0.7817 0.9721 0.3681; neighbours 1 S at 1.47 Å, 1 La at 2.39 Å
O ×3 at 0.7841 0.8413 0.8704; neighbours 1 S at 1.47 Å, 1 La at 2.40 Å
O ×3 at 0.6881 0.1461 0.4079; neighbours 1 S at 1.47 Å, 1 Y at 2.22 Å
O ×3 at 0.7429 0.5811 0.9035; neighbours 1 S at 1.47 Å, 1 La at 2.38 Å
O ×3 at 0.6297 0.5087 0.5856; neighbours 1 S at 1.47 Å, 1 Y at 2.23 Å
O ×3 at 0.6337 0.1201 0.0972; neighbours 1 S at 1.47 Å, 1 Y at 2.22 Å
O ×3 at 0.3457 0.4707 0.7339; neighbours 1 S at 1.47 Å, 1 Y at 2.22 Å
O ×3 at 0.3731 0.8810 0.2465; neighbours 1 S at 1.47 Å, 1 Y at 2.22 Å
O ×3 at 0.3385 0.8794 0.9220; neighbours 1 S at 1.47 Å, 1 La at 2.38 Å
O ×3 at 0.3135 0.4584 0.4258; neighbours 1 S at 1.47 Å, 1 Y at 2.22 Å
O ×3 at 0.0310 0.8066 0.0856; neighbours 1 S at 1.47 Å, 1 La at 2.38 Å
O ×3 at 0.0352 0.2328 0.5762; neighbours 1 S at 1.47 Å, 1 La at 2.38 Å
O ×3 at 0.9668 0.1989 0.2582; neighbours 1 S at 1.46 Å, 1 La at 2.37 Å
O ×3 at 0.9425 0.7555 0.7563; neighbours 1 S at 1.47 Å, 1 La at 2.38 Å
Volume 303.7 Å³ per formula unit, formation energy -942 kcal/mol
Same arrangement of atoms: ScGaS3O12, ScAlS3O12